# Relaxed crystal structures (computed, from a machine-learned potential, ±0.03 eV per atom)

MgV4O5F7
Space group P1 (No. 1), 17 atoms in the conventional cell
Cell: a = 5.176 Å, b = 5.237 Å, c = 8.749 Å, α = 91.77 °, β = 105.84 °, γ = 116.67 °
Mg ×1 at 0.2603 0.6590 0.9043; neighbours 3 O at 1.99–2.13 Å, 2 F at 2.00 Å
V ×1 at 0.5506 0.7901 0.2722; neighbours 3 O at 1.62–2.30 Å, 3 F at 1.91–1.99 Å
V ×1 at 0.9910 0.4971 0.5121; neighbours 3 O at 1.64–1.99 Å, 3 F at 1.94–2.00 Å
V ×1 at 0.4839 0.2693 0.7363; neighbours 2 O at 1.82–1.94 Å, 4 F at 1.93–2.05 Å
V ×1 at 0.9936 0.0333 0.0177; neighbours 2 O at 1.65–1.80 Å, 4 F at 1.95–2.18 Å
O ×1 at 0.6587 0.8632 0.0799; neighbours 2 V at 1.80–1.91 Å, 1 Mg at 1.99 Å
O ×1 at 0.1886 0.3868 0.0816; neighbours 2 V at 1.65–2.30 Å, 1 Mg at 2.13 Å
O ×1 at 0.2575 0.4595 0.7060; neighbours 2 V at 1.82–1.95 Å, 1 Mg at 1.99 Å
O ×1 at 0.7179 0.4252 0.5912; neighbours 2 V at 1.64–1.94 Å
O ×1 at 0.7985 0.0877 0.3997; neighbours 2 V at 1.62–1.99 Å
F ×1 at 0.2053 0.9155 0.5824; neighbours 2 V at 1.93–1.94 Å
F ×1 at 0.2356 0.9101 0.1794; neighbours 2 V at 1.95–1.99 Å
F ×1 at 0.2995 0.5715 0.3995; neighbours 2 V at 1.94–2.00 Å
F ×1 at 0.7618 0.5659 0.3115; neighbours 2 V at 1.91–1.98 Å
F ×1 at 0.8457 0.5965 0.8977; neighbours 2 V at 1.99–2.18 Å, 1 Mg at 2.00 Å
F ×1 at 0.2801 0.0478 0.8919; neighbours 1 Mg at 2.00 Å, 2 V at 2.02–2.05 Å
F ×1 at 0.7340 0.0592 0.8152; neighbours 2 V at 1.96–2.05 Å
Volume 200.6 Å³ per formula unit, formation energy −48.92 eV per formula unit

---

MgV4O6F6
Space group P1 (No. 1), 17 atoms in the conventional cell
Cell: a = 4.939 Å, b = 5.134 Å, c = 9.242 Å, α = 75.24 °, β = 75.06 °, γ = 62.21 °
Mg ×1 at 0.8863 0.8472 0.4385; neighbours 3 O at 1.97–2.26 Å, 3 F at 1.98–2.14 Å
V ×1 at 0.9599 0.0123 0.9926; neighbours 3 O at 1.63–2.03 Å, 3 F at 1.94 Å
V ×1 at 0.7085 0.7335 0.7650; neighbours 3 O at 1.62–1.98 Å, 3 F at 1.91–2.09 Å
V ×1 at 0.5458 0.4725 0.4876; neighbours 3 O at 1.74–1.85 Å, 3 F at 1.97–2.15 Å
V ×1 at 0.2602 0.2821 0.2419; neighbours 3 O at 1.67–1.96 Å, 3 F at 1.93–2.10 Å
O ×1 at 0.3829 0.7817 0.8766; neighbours 2 V at 1.62–2.03 Å
O ×1 at 0.8009 0.9592 0.8749; neighbours 2 V at 1.63–1.98 Å
O ×1 at 0.2685 0.5038 0.3757; neighbours 2 V at 1.85–1.90 Å, 1 Mg at 1.97 Å
O ×1 at 0.7073 0.5411 0.6120; neighbours 2 V at 1.74–1.92 Å, 1 Mg at 2.26 Å
O ×1 at 0.5914 0.2385 0.1220; neighbours 2 V at 1.67–1.93 Å
O ×1 at 0.8968 0.2402 0.3714; neighbours 2 V at 1.83–1.96 Å, 1 Mg at 1.98 Å
F ×1 at 0.1067 0.7289 0.6155; neighbours 1 Mg at 2.01 Å, 2 V at 2.09–2.15 Å
F ×1 at 0.9900 0.6493 0.1334; neighbours 2 V at 1.93–1.95 Å
F ×1 at 0.5260 0.8784 0.3675; neighbours 1 Mg at 1.98 Å, 2 V at 2.07–2.10 Å
F ×1 at 0.2004 0.0376 0.1227; neighbours 2 V at 1.96–2.02 Å
F ×1 at 0.5475 0.0948 0.6086; neighbours 2 V at 1.97–2.00 Å, 1 Mg at 2.14 Å
F ×1 at 0.9832 0.3739 0.8726; neighbours 2 V at 1.91–1.94 Å
Volume 197.8 Å³ per formula unit, formation energy −47.60 eV per formula unit

---

MgV4O5F7
Space group P1 (No. 1), 17 atoms in the conventional cell
Cell: a = 5.084 Å, b = 5.329 Å, c = 8.778 Å, α = 106.26 °, β = 90.98 °, γ = 117.78 °
Mg ×1 at 0.2076 0.4049 0.4087; neighbours 3 O at 1.97–2.11 Å, 3 F at 2.01 Å
V ×1 at 0.2117 0.4598 0.7597; neighbours 3 O at 1.63–2.03 Å, 3 F at 1.94–2.13 Å
V ×1 at 0.5379 0.0358 0.4887; neighbours 3 O at 1.71–1.86 Å, 3 F at 1.99–2.12 Å
V ×1 at 0.7216 0.4976 0.2469; neighbours 2 O at 1.80–2.03 Å, 4 F at 1.90–2.11 Å
V ×1 at 0.9537 0.9639 0.9879; neighbours 2 O at 1.62–1.98 Å, 4 F at 1.91–2.06 Å
O ×1 at 0.0417 0.2618 0.8748; neighbours 2 V at 1.63–1.98 Å
O ×1 at 0.5934 0.7720 0.9224; neighbours 2 V at 1.62–2.03 Å
O ×1 at 0.5573 0.7300 0.3320; neighbours 2 V at 1.80–1.86 Å, 1 Mg at 2.11 Å
O ×1 at 0.4891 0.2338 0.3785; neighbours 2 V at 1.71–2.03 Å, 1 Mg at 2.01 Å
O ×1 at 0.9443 0.2407 0.5584; neighbours 2 V at 1.82–1.90 Å, 1 Mg at 1.97 Å
F ×1 at 0.0729 0.7122 0.4216; neighbours 2 V at 1.97–2.12 Å, 1 Mg at 2.03 Å
F ×1 at 0.0636 0.7431 0.8145; neighbours 2 V at 1.91–1.94 Å
F ×1 at 0.4508 0.7319 0.6185; neighbours 1 Mg at 2.02 Å, 2 V at 2.12 Å
F ×1 at 0.4448 0.2596 0.6821; neighbours 2 V at 1.95–1.99 Å
F ×1 at 0.4124 0.2209 0.0657; neighbours 2 V at 1.90–2.06 Å
F ×1 at 0.9780 0.7398 0.1185; neighbours 2 V at 1.91–1.98 Å
F ×1 at 0.9442 0.2422 0.1926; neighbours 2 V at 2.00–2.11 Å, 1 Mg at 2.01 Å
Volume 198.9 Å³ per formula unit, formation energy −49.03 eV per formula unit

---

MgV2O2F6
Space group P1 (No. 1), 11 atoms in the conventional cell
Cell: a = 4.996 Å, b = 5.561 Å, c = 5.606 Å, α = 62.21 °, β = 87.65 °, γ = 87.53 °
Mg ×1 at 0.2399 0.0766 0.3667; neighbours 4 F at 1.89–2.06 Å, 2 O at 2.10–2.38 Å
V ×1 at 0.7225 0.6254 0.3242; neighbours 2 O at 1.66–2.19 Å, 4 F at 1.75–2.08 Å
V ×1 at 0.2440 0.4002 0.6512; neighbours 2 O at 1.67–2.05 Å, 4 F at 1.86–2.08 Å
O ×1 at 0.0680 0.6945 0.5096; neighbours 2 V at 1.67–2.19 Å, 1 Mg at 2.10 Å
O ×1 at 0.4477 0.4822 0.2978; neighbours 2 V at 1.66–2.05 Å, 1 Mg at 2.38 Å
F ×1 at 0.9062 0.7542 0.0186; neighbours 1 V at 1.75 Å
F ×1 at 0.5729 0.5003 0.7154; neighbours 2 V at 1.86–2.08 Å
F ×1 at 0.1182 0.2498 0.0080; neighbours 1 V at 1.87 Å, 1 Mg at 1.89 Å
F ×1 at 0.9512 0.2859 0.4734; neighbours 2 V at 2.00–2.08 Å, 1 Mg at 2.06 Å
F ×1 at 0.3523 0.0467 0.7068; neighbours 1 V at 1.90 Å, 1 Mg at 1.94 Å
F ×1 at 0.5770 0.9672 0.2617; neighbours 1 V at 1.88 Å, 1 Mg at 1.93 Å
Volume 137.7 Å³ per formula unit, formation energy −32.71 eV per formula unit

---

MgV8O8F8
Space group P1 (No. 1), 25 atoms in the conventional cell
Cell: a = 4.701 Å, b = 5.722 Å, c = 10.345 Å, α = 76.99 °, β = 87.01 °, γ = 88.77 °
Mg ×1 at 0.0119 0.2333 0.0055; neighbours 4 F at 1.89–2.07 Å, 2 O at 1.96 Å
V ×1 at 0.5188 0.9031 0.2659; neighbours 3 O at 1.84–2.13 Å, 3 F at 2.05–2.11 Å
V ×1 at 0.5120 0.5907 0.0008; neighbours 4 O at 1.85–2.04 Å, 2 V at 2.46–2.57 Å
V ×1 at 0.5064 0.1132 0.7465; neighbours 3 O at 2.01–2.19 Å, 3 F at 2.07–2.15 Å, 1 V at 2.84 Å
V ×1 at 0.4994 0.4934 0.5168; neighbours 3 O at 1.86–2.05 Å, 3 F at 2.06–2.09 Å, 1 V at 2.84 Å
V ×1 at 0.0334 0.4078 0.2523; neighbours 3 O at 1.87–2.09 Å, 3 F at 2.00–2.06 Å, 1 V at 2.81 Å
V ×1 at 0.0019 0.6035 0.7497; neighbours 3 O at 1.88–2.11 Å, 3 F at 2.01–2.06 Å
V ×1 at 0.9884 0.0141 0.4907; neighbours 3 O at 1.88–2.08 Å, 3 F at 2.06–2.11 Å
V ×1 at 0.0195 0.7440 0.0084; neighbours 4 O at 1.97–2.10 Å, 2 F at 2.01 Å, 3 V at 2.46–2.81 Å
O ×1 at 0.8160 0.0984 0.3263; neighbours 3 V at 1.88–2.04 Å
O ×1 at 0.8124 0.4502 0.1034; neighbours 3 V at 1.87–1.99 Å, 1 Mg at 1.97 Å
O ×1 at 0.7295 0.7971 0.8567; neighbours 4 V at 1.94–2.19 Å
O ×1 at 0.7355 0.2084 0.5736; neighbours 3 V at 1.91–2.01 Å
O ×1 at 0.3077 0.8074 0.4237; neighbours 3 V at 1.84–2.08 Å
O ×1 at 0.2675 0.4200 0.6712; neighbours 3 V at 1.86–2.08 Å
O ×1 at 0.2083 0.5244 0.9078; neighbours 3 V at 1.85–1.97 Å, 1 Mg at 1.96 Å
O ×1 at 0.3037 0.6880 0.1585; neighbours 4 V at 2.04–2.13 Å
F ×1 at 0.7747 0.7061 0.5864; neighbours 3 V at 2.01–2.07 Å
F ×1 at 0.7561 0.3179 0.8485; neighbours 1 Mg at 2.04 Å, 2 V at 2.06–2.15 Å
F ×1 at 0.7785 0.9704 0.0934; neighbours 1 Mg at 1.91 Å, 2 V at 2.02–2.07 Å
F ×1 at 0.7524 0.6015 0.3415; neighbours 3 V at 2.02–2.09 Å
F ×1 at 0.2398 0.0375 0.9160; neighbours 1 Mg at 1.89 Å, 2 V at 2.01–2.07 Å
F ×1 at 0.2925 0.1992 0.1570; neighbours 2 V at 2.06–2.11 Å, 1 Mg at 2.07 Å
F ×1 at 0.2089 0.9135 0.6675; neighbours 3 V at 2.03–2.13 Å
F ×1 at 0.2443 0.3073 0.4194; neighbours 3 V at 2.00–2.06 Å
Volume 270.7 Å³ per formula unit, formation energy −67.85 eV per formula unit

---

MgV4O8F4
Space group P1 (No. 1), 17 atoms in the conventional cell
Cell: a = 5.052 Å, b = 5.067 Å, c = 9.169 Å, α = 77.06 °, β = 78.40 °, γ = 61.32 °
Mg ×1 at 0.3457 0.3701 0.9499; neighbours 4 O at 1.97–2.20 Å, 2 F at 2.00–2.02 Å
V ×1 at 0.9755 0.9938 0.0144; neighbours 4 O at 1.61–2.42 Å, 2 F at 1.92–2.06 Å
V ×1 at 0.1862 0.2213 0.2810; neighbours 4 O at 1.62–2.45 Å, 2 F at 1.89–2.39 Å
V ×1 at 0.4480 0.5314 0.5180; neighbours 4 O at 1.64–2.20 Å, 2 F at 1.97–2.06 Å
V ×1 at 0.7301 0.7924 0.7574; neighbours 4 O at 1.65–2.20 Å, 2 F at 1.93–2.07 Å
O ×1 at 0.0837 0.2281 0.1050; neighbours 2 V at 1.78–1.91 Å, 1 Mg at 2.00 Å
O ×1 at 0.6584 0.0315 0.1119; neighbours 2 V at 1.61–2.45 Å, 1 Mg at 2.20 Å
O ×1 at 0.1411 0.5259 0.6154; neighbours 2 V at 1.64–2.20 Å
O ×1 at 0.8703 0.4451 0.3675; neighbours 2 V at 1.62–2.20 Å
O ×1 at 0.4115 0.0085 0.8535; neighbours 2 V at 1.65–2.42 Å, 1 Mg at 2.07 Å
O ×1 at 0.2664 0.8679 0.3697; neighbours 2 V at 1.68–1.89 Å
O ×1 at 0.0227 0.7565 0.8649; neighbours 2 V at 1.85–1.93 Å, 1 Mg at 1.97 Å
O ×1 at 0.5420 0.7059 0.6156; neighbours 2 V at 1.65–1.98 Å
F ×1 at 0.4598 0.2770 0.3685; neighbours 2 V at 1.89–2.06 Å
F ×1 at 0.7424 0.3875 0.8733; neighbours 1 Mg at 2.02 Å, 2 V at 2.06 Å
F ×1 at 0.7359 0.1291 0.6113; neighbours 2 V at 1.93–1.97 Å
F ×1 at 0.2666 0.6156 0.1117; neighbours 2 V at 1.92–2.39 Å, 1 Mg at 2.00 Å
Volume 199.5 Å³ per formula unit, formation energy −44.62 eV per formula unit

---

MgV4O5F7
Space group P1 (No. 1), 17 atoms in the conventional cell
Cell: a = 5.008 Å, b = 5.335 Å, c = 7.491 Å, α = 93.85 °, β = 90.83 °, γ = 93.44 °
Mg ×1 at 0.0111 0.4076 0.7794; neighbours 4 F at 1.94–2.30 Å, 2 O at 1.95–2.10 Å
V ×1 at 0.4691 0.4879 0.4709; neighbours 3 O at 1.64–2.00 Å, 3 F at 1.96–2.23 Å
V ×1 at 0.5064 0.5146 0.0099; neighbours 3 O at 1.70–1.94 Å, 3 F at 1.94–2.09 Å
V ×1 at 0.9921 0.9837 0.4918; neighbours 2 O at 1.65–1.93 Å, 4 F at 1.93–2.05 Å
V ×1 at 0.0102 0.0086 0.0077; neighbours 2 O at 1.88–1.92 Å, 4 F at 1.91–2.01 Å
O ×1 at 0.1895 0.2983 0.5610; neighbours 2 V at 1.84–1.93 Å, 1 Mg at 1.95 Å
O ×1 at 0.2848 0.2393 0.9428; neighbours 2 V at 1.82–1.88 Å, 1 Mg at 2.10 Å
O ×1 at 0.3995 0.5052 0.2570; neighbours 2 V at 1.64–1.94 Å
O ×1 at 0.6979 0.7890 0.0392; neighbours 2 V at 1.70–1.92 Å
O ×1 at 0.7947 0.7238 0.4659; neighbours 2 V at 1.65–2.00 Å
F ×1 at 0.1244 0.9902 0.2511; neighbours 2 V at 1.91–1.93 Å
F ×1 at 0.1890 0.6975 0.9224; neighbours 1 Mg at 1.98 Å, 2 V at 2.00–2.04 Å
F ×1 at 0.2940 0.7903 0.5627; neighbours 2 V at 1.97 Å
F ×1 at 0.6435 0.4967 0.7475; neighbours 1 Mg at 1.94 Å, 2 V at 2.09–2.23 Å
F ×1 at 0.6937 0.2005 0.4403; neighbours 2 V at 1.96–1.99 Å
F ×1 at 0.8150 0.3206 0.0464; neighbours 2 V at 1.94–1.99 Å, 1 Mg at 2.30 Å
F ×1 at 0.8851 0.0336 0.7540; neighbours 2 V at 2.01–2.05 Å, 1 Mg at 2.05 Å
Volume 199.3 Å³ per formula unit, formation energy −48.37 eV per formula unit

---

MgV8O8F8
Space group P-1 (No. 2), 25 atoms in the conventional cell
Cell: a = 4.826 Å, b = 5.621 Å, c = 10.107 Å, α = 94.30 °, β = 90.24 °, γ = 93.95 °
Mg ×1 at 0.5000 0.0000 0.0000; neighbours 4 F at 1.95–2.09 Å, 2 O at 1.96 Å
V ×2 at 0.4844 0.7242 0.7251; neighbours 3 O at 1.84–2.00 Å, 3 F at 2.04–2.18 Å, 1 V at 2.85 Å
V ×1 at 0.5000 0.5000 0.0000; neighbours 4 O at 1.98–2.03 Å, 2 F at 2.01 Å
V ×1 at 0.5000 0.0000 0.5000; neighbours 4 O at 2.00–2.08 Å, 2 F at 2.17 Å, 2 V at 2.85 Å
V ×2 at 0.9762 0.2407 0.7619; neighbours 3 O at 1.92–2.03 Å, 3 F at 2.04–2.16 Å, 1 V at 2.85 Å
V ×1 at 0.0000 0.5000 0.5000; neighbours 2 O at 1.88 Å, 4 F at 2.03–2.06 Å
V ×1 at 0.0000 0.0000 0.0000; neighbours 4 F at 2.02 Å, 2 O at 2.05 Å, 2 V at 2.85 Å
O ×2 at 0.7543 0.2467 0.9298; neighbours 1 Mg at 1.96 Å, 3 V at 2.01–2.05 Å
O ×2 at 0.7066 0.5261 0.1704; neighbours 3 V at 1.98–2.03 Å
O ×2 at 0.7150 0.2805 0.4306; neighbours 3 V at 1.84–2.00 Å
O ×2 at 0.7146 0.0022 0.6789; neighbours 3 V at 1.92–2.08 Å
F ×2 at 0.8050 0.7671 0.4166; neighbours 3 V at 2.06–2.17 Å
F ×2 at 0.7926 0.5049 0.6743; neighbours 3 V at 2.03 Å
F ×2 at 0.7626 0.0192 0.1655; neighbours 3 V at 2.03–2.18 Å, 1 Mg at 2.09 Å
F ×2 at 0.7172 0.7588 0.9097; neighbours 1 Mg at 1.95 Å, 3 V at 2.01–2.16 Å
Volume 272.8 Å³ per formula unit, formation energy −65.72 eV per formula unit